Crystal structures (calculated, machine-learned potential, ±0.05 eV/atom)

ZrPd2Zn
Space group I-4m2 (No. 119), 8 atoms in the conventional cell
Cell: a = 3.911 Å, c = 8.295 Å
Zr ×2 at 0.5000 0.5000 0.5000; neighbours 8 Pd at 2.77–2.85 Å, 4 Zn at 2.85 Å, 4 Zr at 3.91 Å
Zn ×2 at 0.5000 0.0000 0.2500; neighbours 8 Pd at 2.77–2.85 Å, 4 Zr at 2.85 Å
Pd ×2 at 0.0000 0.0000 0.5000; neighbours 4 Zr at 2.77 Å, 4 Zn at 2.85 Å, 4 Pd at 2.85 Å
Pd ×2 at 0.0000 0.5000 0.2500; neighbours 4 Zn at 2.77 Å, 4 Pd at 2.85 Å, 4 Zr at 2.85 Å
Volume 63.5 Å³ per formula unit, formation energy -0.649 eV/atom

TlBa2Co2O7
Space group Pmm2 (No. 25), 12 atoms in the conventional cell
Cell: a = 3.637 Å, b = 12.956 Å, c = 3.643 Å
Ba ×2 at 0.5000 0.7891 0.5000; neighbours 9 O at 2.64–2.87 Å
Tl ×1 at 0.0000 0.0000 0.0587; neighbours 6 O at 2.09–2.85 Å
Co ×2 at 0.0000 0.6042 0.9997; neighbours 4 O at 1.83 Å
O ×1 at 0.5000 0.0000 0.4575; neighbours 4 Tl at 2.33–2.85 Å, 2 Ba at 2.74 Å
O ×2 at 0.5000 0.6179 1.0000; neighbours 2 Co at 1.83 Å, 2 Ba at 2.87 Å
O ×2 at 0.0000 0.6178 0.4998; neighbours 2 Co at 1.83 Å, 2 Ba at 2.87 Å
O ×2 at 0.0000 0.8398 0.9925; neighbours 1 Tl at 2.09 Å, 4 Ba at 2.64–2.68 Å
Volume 171.6 Å³ per formula unit, formation energy -1.506 eV/atom

Ba2Mg3H10
Space group C2/m (No. 12), 60 atoms in the conventional cell
Cell: a = 17.776 Å, b = 5.786 Å, c = 7.771 Å, β = 111.90 °
Ba ×4 at 0.7851 0.5000 0.6940; neighbours 13 H at 2.59–3.18 Å
Ba ×4 at 0.8850 0.5000 0.2762; neighbours 12 H at 2.65–2.94 Å
Mg ×4 at 0.5733 0.5000 0.4447; neighbours 6 H at 1.88–2.17 Å
Mg ×4 at 0.6733 0.5000 0.0124; neighbours 6 H at 1.90–2.01 Å
Mg ×4 at 0.0000 0.7455 0.0000; neighbours 6 H at 1.91–1.95 Å
H ×8 at 0.6099 0.2386 0.0177; neighbours 2 Mg at 1.90 Å, 2 Ba at 2.70 Å
H ×8 at 0.6505 0.2626 0.4847; neighbours 1 Mg at 1.88 Å, 3 Ba at 2.59–2.71 Å
H ×4 at 0.5230 0.5000 0.1769; neighbours 3 Mg at 1.93–1.95 Å
H ×4 at 0.6345 0.5000 0.7446; neighbours 2 Mg at 1.93–2.17 Å, 3 Ba at 2.85–2.91 Å
H ×4 at 0.7326 0.5000 0.2753; neighbours 1 Mg at 1.92 Å, 4 Ba at 2.71–3.03 Å
H ×4 at 0.5230 0.0000 0.1819; neighbours 2 Mg at 1.94 Å, 2 Ba at 2.81–3.18 Å
H ×4 at 0.0000 0.7793 0.5000; neighbours 2 Mg at 1.98 Å, 2 Ba at 2.68 Å
H ×4 at 0.7500 0.2500 0.0000; neighbours 2 Mg at 2.01 Å, 4 Ba at 2.94–3.04 Å
Volume 185.4 Å³ per formula unit, formation energy -0.462 eV/atom